# Crystal structure (computed, ±0.03 eV per atom)

### La2Ti2O7
Space group Cmc2_1 (No. 36), 44 atoms in the conventional cell
Cell: a = 3.904 Å, b = 25.391 Å, c = 5.545 Å
La ×4 at 0.5000 0.7014 0.6601; neighbours 9 O at 2.42–2.95 Å
La ×4 at 0.5000 0.5525 0.2440; neighbours 12 O at 2.42–3.07 Å
Ti ×4 at 0.0000 0.6635 0.2018; neighbours 6 O at 1.78–2.27 Å
Ti ×4 at 0.0000 0.5606 0.7419; neighbours 6 O at 1.78–2.23 Å
O ×4 at 0.0000 0.7199 0.4174; neighbours 1 Ti at 1.87 Å, 3 La at 2.42–2.45 Å
O ×4 at 0.0000 0.6173 0.5527; neighbours 2 Ti at 1.78–2.27 Å, 4 La at 2.95–3.07 Å
O ×4 at 0.5000 0.6536 0.2440; neighbours 2 Ti at 1.98 Å, 2 La at 2.57–2.61 Å
O ×4 at 0.5000 0.5497 0.7676; neighbours 2 Ti at 1.98 Å, 3 La at 2.60–2.90 Å
O ×4 at 0.0000 0.5106 0.4786; neighbours 2 Ti at 1.94–2.23 Å, 4 La at 2.58–2.92 Å
O ×4 at 0.5000 0.9076 0.5598; neighbours 2 Ti at 1.94–1.97 Å, 2 La at 2.42 Å
O ×4 at 0.5000 0.7972 0.4364; neighbours 1 Ti at 1.78 Å, 3 La at 2.48–2.73 Å
Volume 137.4 Å³ per formula unit, formation energy -40.00 eV per formula unit